## Relaxed crystal structure (calculated, machine-learned potential, ±3 kJ/mol per atom)

BaCaGaF7
Space group P2/c (No. 13), 40 atoms in the conventional cell
Cell: a = 5.371 Å, b = 5.394 Å, c = 19.463 Å, β = 103.75 °
Ba ×4; neighbours 12 F at 2.57–3.36 Å
Ca ×2; neighbours 8 F at 2.23–2.42 Å
Ca ×2; neighbours 8 F at 2.23–2.42 Å
Ga ×4; neighbours 6 F at 1.82–1.93 Å
F ×4; neighbours 1 Ga at 1.88 Å, 3 Ba at 2.73–3.00 Å
F ×4; neighbours 1 Ga at 1.93 Å, 2 Ca at 2.41 Å, 1 Ba at 2.81 Å
F ×4; neighbours 1 Ga at 1.89 Å, 3 Ba at 2.77–3.00 Å
F ×4; neighbours 1 Ga at 1.82 Å, 2 Ba at 2.64–2.78 Å
F ×4; neighbours 1 Ga at 1.88 Å, 2 Ca at 2.36–2.42 Å, 1 Ba at 3.36 Å
F ×4; neighbours 1 Ga at 1.88 Å, 2 Ca at 2.36–2.41 Å, 1 Ba at 3.09 Å
F ×4; neighbours 2 Ca at 2.23 Å, 1 Ba at 2.57 Å
Volume 136.9 Å³ per formula unit, formation energy -3632 kJ/mol

---

## Relaxed crystal structures (±0.03 eV/atom)

BaCaMnF7
Space group P2_1/c (No. 14), 40 atoms in the conventional cell
Cell: a = 5.609 Å, b = 10.791 Å, c = 9.299 Å, β = 93.97 °
Ba ×4 at 0.2222 0.3425 0.9747; neighbours 11 F at 2.57–3.33 Å
Ca ×4 at 0.7750 0.4269 0.6319; neighbours 8 F at 2.20–2.81 Å
Mn ×4 at 0.3002 0.6542 0.7071; neighbours 6 F at 1.82–2.10 Å
F ×4 at 0.4101 0.3930 0.4134; neighbours 1 Mn at 2.10 Å, 2 Ca at 2.23–2.81 Å, 1 Ba at 2.82 Å
F ×4 at 0.1424 0.9797 0.1150; neighbours 1 Mn at 1.87 Å, 2 Ca at 2.31–2.44 Å
F ×4 at 0.0107 0.7492 0.7821; neighbours 1 Mn at 2.08 Å, 1 Ca at 2.37 Å, 2 Ba at 2.83–2.87 Å
F ×4 at 0.6052 0.4414 0.1380; neighbours 1 Mn at 1.82 Å, 2 Ba at 2.76 Å
F ×4 at 0.2209 0.7604 0.0390; neighbours 1 Mn at 1.84 Å, 1 Ca at 2.40 Å, 2 Ba at 2.72–3.33 Å
F ×4 at 0.4911 0.7867 0.7814; neighbours 1 Mn at 1.89 Å, 1 Ca at 2.31 Å, 2 Ba at 3.02 Å
F ×4 at 0.1146 0.9823 0.6458; neighbours 1 Ca at 2.20 Å, 2 Ba at 2.57–2.61 Å
Volume 140.4 Å³ per formula unit, formation energy -3.636 eV/atom

Ba2CaMnV2F14
Space group C2/c (No. 15), 80 atoms in the conventional cell
Cell: a = 13.659 Å, b = 5.360 Å, c = 14.950 Å, β = 91.78 °
Ba ×8 at 0.3090 0.9571 0.3780; neighbours 12 F at 2.66–3.31 Å
Ca ×4 at 0.5000 0.4452 0.2500; neighbours 8 F at 2.22–2.55 Å
Mn ×4 at 0.5000 0.5000 0.0000; neighbours 6 F at 2.04–2.21 Å
V ×8 at 0.3792 0.0005 0.1238; neighbours 6 F at 1.89–1.98 Å
F ×8 at 0.4140 0.8198 0.0148; neighbours 1 V at 1.97 Å, 1 Mn at 2.09 Å, 1 Ba at 2.74 Å
F ×8 at 0.2475 0.9454 0.0875; neighbours 1 V at 1.89 Å, 3 Ba at 2.78–3.31 Å
F ×8 at 0.1289 0.7964 0.4518; neighbours 1 V at 1.95 Å, 1 Mn at 2.21 Å, 2 Ba at 2.86–2.98 Å
F ×8 at 0.1616 0.7161 0.2760; neighbours 1 V at 1.98 Å, 1 Ca at 2.55 Å, 2 Ba at 2.73–2.80 Å
F ×8 at 0.0570 0.9040 0.6232; neighbours 1 Mn at 2.04 Å, 1 Ca at 2.22 Å, 1 Ba at 2.66 Å
F ×8 at 0.3743 0.7198 0.2015; neighbours 1 V at 1.90 Å, 1 Ca at 2.36 Å, 2 Ba at 3.08 Å
F ×8 at 0.0093 0.5972 0.1564; neighbours 1 V at 1.90 Å, 1 Ca at 2.34 Å, 1 Ba at 2.66 Å
Volume 273.5 Å³ per formula unit, formation energy -3.652 eV/atom

BaCaNiF7
Space group P2_1/c (No. 14), 40 atoms in the conventional cell
Cell: a = 5.521 Å, b = 10.796 Å, c = 9.189 Å, β = 93.46 °
Ba ×4 at 0.2241 0.3437 0.9757; neighbours 11 F at 2.55–3.19 Å
Ca ×4 at 0.7686 0.4249 0.6325; neighbours 8 F at 2.19–2.72 Å
Ni ×4 at 0.3056 0.6581 0.7011; neighbours 6 F at 1.78–2.00 Å
F ×4 at 0.4184 0.3952 0.4149; neighbours 1 Ni at 2.00 Å, 2 Ca at 2.23–2.72 Å, 1 Ba at 2.86 Å
F ×4 at 0.1320 0.9681 0.1134; neighbours 1 Ni at 1.83 Å, 2 Ca at 2.33–2.40 Å
F ×4 at 0.0228 0.7438 0.7828; neighbours 1 Ni at 2.00 Å, 1 Ca at 2.38 Å, 2 Ba at 2.84–2.88 Å
F ×4 at 0.6100 0.4377 0.1466; neighbours 1 Ni at 1.78 Å, 2 Ba at 2.76–2.79 Å
F ×4 at 0.2331 0.7547 0.0400; neighbours 1 Ni at 1.78 Å, 1 Ca at 2.43 Å, 2 Ba at 2.73–3.19 Å
F ×4 at 0.5001 0.7842 0.7773; neighbours 1 Ni at 1.85 Å, 1 Ca at 2.31 Å, 2 Ba at 2.93–2.99 Å
F ×4 at 0.1222 0.9780 0.6435; neighbours 1 Ca at 2.19 Å, 2 Ba at 2.55–2.59 Å
Volume 136.7 Å³ per formula unit, formation energy -3.266 eV/atom

BaCaSnF7
Space group P2_1/c (No. 14), 40 atoms in the conventional cell
Cell: a = 5.693 Å, b = 11.116 Å, c = 9.249 Å, β = 90.12 °
Ba ×4 at 0.2348 0.6659 0.0255; neighbours 11 F at 2.68–3.37 Å
Ca ×4 at 0.7807 0.5657 0.3479; neighbours 8 F at 2.29–2.55 Å
Sn ×4 at 0.2815 0.3630 0.2726; neighbours 7 F at 2.07–2.50 Å
F ×4 at 0.4134 0.6127 0.6035; neighbours 1 Sn at 2.10 Å, 1 Ca at 2.32 Å, 1 Ba at 2.76 Å
F ×4 at 0.1639 0.0028 0.9088; neighbours 1 Sn at 2.07 Å, 2 Ca at 2.38 Å
F ×4 at 0.9855 0.2284 0.2214; neighbours 1 Sn at 2.30 Å, 1 Ca at 2.34 Å, 2 Ba at 2.75–2.86 Å
F ×4 at 0.5020 0.5104 0.8457; neighbours 1 Sn at 2.17 Å, 1 Ca at 2.55 Å, 2 Ba at 2.74–2.84 Å
F ×4 at 0.2105 0.2297 0.9644; neighbours 1 Sn at 2.09 Å, 1 Ca at 2.52 Å, 2 Ba at 2.79–3.37 Å
F ×4 at 0.4900 0.2117 0.2137; neighbours 1 Sn at 2.13 Å, 1 Ca at 2.31 Å, 2 Ba at 2.92–3.04 Å
F ×4 at 0.0231 0.9908 0.3482; neighbours 1 Ca at 2.29 Å, 1 Sn at 2.50 Å, 2 Ba at 2.68–2.71 Å
Volume 146.3 Å³ per formula unit, formation energy -3.418 eV/atom

BaCaTiF7
Space group P2_1/c (No. 14), 40 atoms in the conventional cell
Cell: a = 5.623 Å, b = 10.865 Å, c = 9.383 Å, β = 91.84 °
Ba ×4 at 0.7225 0.3443 0.4730; neighbours 11 F at 2.58–3.32 Å
Ca ×4 at 0.2874 0.4300 0.1350; neighbours 7 F at 2.22–2.43 Å
Ti ×4 at 0.8059 0.6564 0.2083; neighbours 6 F at 1.88–2.01 Å
F ×4 at 0.9039 0.3902 0.8984; neighbours 1 Ti at 2.01 Å, 1 Ca at 2.25 Å, 1 Ba at 2.84 Å
F ×4 at 0.6501 0.9862 0.6087; neighbours 1 Ti at 2.00 Å, 2 Ca at 2.25–2.40 Å
F ×4 at 0.5167 0.7448 0.2756; neighbours 1 Ti at 2.01 Å, 1 Ca at 2.43 Å, 2 Ba at 2.87–2.92 Å
F ×4 at 0.0936 0.4415 0.6355; neighbours 1 Ti at 1.88 Å, 2 Ba at 2.75 Å
F ×4 at 0.7240 0.7629 0.5293; neighbours 1 Ti at 1.94 Å, 1 Ca at 2.38 Å, 2 Ba at 2.77–3.32 Å
F ×4 at 0.9932 0.8020 0.2759; neighbours 1 Ti at 1.99 Å, 1 Ca at 2.28 Å, 2 Ba at 2.91–3.22 Å
F ×4 at 0.6003 0.9836 0.1452; neighbours 1 Ca at 2.22 Å, 2 Ba at 2.58 Å
Volume 143.2 Å³ per formula unit, formation energy -3.974 eV/atom

BaCaVF7
Space group P2_1/c (No. 14), 40 atoms in the conventional cell
Cell: a = 5.528 Å, b = 10.837 Å, c = 9.407 Å, β = 91.89 °
Ba ×4 at 0.2297 0.3459 0.9764; neighbours 11 F at 2.58–3.25 Å
Ca ×4 at 0.7835 0.4266 0.6360; neighbours 8 F at 2.20–3.03 Å
V ×4 at 0.3053 0.6541 0.7047; neighbours 6 F at 1.88–1.98 Å
F ×4 at 0.4093 0.3913 0.3974; neighbours 1 V at 1.94 Å, 2 Ca at 2.26–3.03 Å, 1 Ba at 2.86 Å
F ×4 at 0.1516 0.9879 0.1087; neighbours 1 V at 1.96 Å, 2 Ca at 2.26–2.43 Å
F ×4 at 0.0247 0.7367 0.7734; neighbours 1 V at 1.92 Å, 1 Ca at 2.46 Å, 2 Ba at 2.92–2.95 Å
F ×4 at 0.5965 0.4427 0.1377; neighbours 1 V at 1.88 Å, 2 Ba at 2.70 Å
F ×4 at 0.2238 0.7636 0.0279; neighbours 1 V at 1.93 Å, 1 Ca at 2.34 Å, 2 Ba at 2.77–3.25 Å
F ×4 at 0.4995 0.7954 0.7777; neighbours 1 V at 1.98 Å, 1 Ca at 2.28 Å, 2 Ba at 2.91–3.12 Å
F ×4 at 0.1047 0.9789 0.6451; neighbours 1 Ca at 2.20 Å, 2 Ba at 2.58 Å
Volume 140.8 Å³ per formula unit, formation energy -3.810 eV/atom